Relaxed crystal structures (calculated, machine-learned potential, ±6 kJ/mol per atom)

### Li2Mn5O10
Space group P-1 (No. 2), 17 atoms in the conventional cell
Cell: a = 4.930 Å, b = 5.051 Å, c = 7.450 Å, α = 73.69 °, β = 72.20 °, γ = 80.57 °
Li ×2; neighbours 6 O at 2.00–2.40 Å
Mn ×2; neighbours 6 O at 1.83–2.00 Å, 2 Mn at 2.71–2.79 Å
Mn ×1; neighbours 6 O at 1.98–2.14 Å
Mn ×2; neighbours 6 O at 1.82–2.04 Å, 1 Mn at 2.79 Å
O ×2; neighbours 4 Mn at 1.93–2.08 Å, 1 Li at 2.40 Å
O ×2; neighbours 2 Mn at 1.83–1.85 Å, 2 Li at 2.00–2.03 Å
O ×2; neighbours 4 Mn at 1.90–2.14 Å
O ×2; neighbours 3 Mn at 1.86–1.98 Å, 1 Li at 2.26 Å
O ×2; neighbours 2 Mn at 1.82–1.87 Å, 2 Li at 2.08–2.13 Å
Volume 168.9 Å³ per formula unit, formation energy -3203 kJ/mol

### Ni21In2B6
Space group Fm-3m (No. 225), 116 atoms in the conventional cell
Cell: a = 10.523 Å
In ×8; neighbours 16 Ni at 2.48–2.90 Å
Ni ×32; neighbours 3 B at 2.08 Å, 9 Ni at 2.40–2.65 Å, 1 In at 2.48 Å
Ni ×48; neighbours 2 B at 2.08 Å, 10 Ni at 2.43–2.65 Å, 2 In at 2.90 Å
Ni ×4; neighbours 12 Ni at 2.50 Å
B ×24; neighbours 8 Ni at 2.08 Å
Volume 291.3 Å³ per formula unit, formation energy -763 kJ/mol

### C3AsN3F8
Space group C2/c (No. 15), 120 atoms in the conventional cell
Cell: a = 12.635 Å, b = 9.957 Å, c = 13.449 Å, β = 115.04 °
As ×8; neighbours 5 F at 1.68–1.71 Å, 1 N at 2.08 Å
C ×8; neighbours 1 F at 1.28 Å, 2 N at 1.30–1.35 Å
C ×8; neighbours 1 F at 1.28 Å, 2 N at 1.30–1.35 Å
C ×8; neighbours 1 F at 1.29 Å, 2 N at 1.32 Å
N ×8; neighbours 2 C at 1.35 Å, 1 As at 2.08 Å
N ×8; neighbours 2 C at 1.30 Å
N ×8; neighbours 2 C at 1.30–1.32 Å
F ×8; neighbours 1 As at 1.71 Å
F ×8; neighbours 1 As at 1.71 Å
F ×8; neighbours 1 C at 1.29 Å
F ×8; neighbours 1 C at 1.28 Å
F ×8; neighbours 1 As at 1.71 Å
F ×8; neighbours 1 As at 1.71 Å
F ×8; neighbours 1 As at 1.68 Å
F ×8; neighbours 1 C at 1.28 Å
Volume 191.6 Å³ per formula unit, formation energy -1834 kJ/mol

### Pu4Co
Space group Fd-3m (No. 227), 40 atoms in the conventional cell
Cell: a = 10.134 Å
Pu ×32; neighbours 1 Co at 2.45 Å, 12 Pu at 3.17–4.00 Å
Co ×8; neighbours 4 Pu at 2.45 Å
Volume 130.1 Å³ per formula unit, formation energy 176 kJ/mol

### LiAuF4
Space group C2/c (No. 15), 24 atoms in the conventional cell
Cell: a = 10.776 Å, b = 6.330 Å, c = 4.810 Å, β = 113.45 °
Li ×4; neighbours 6 F at 1.94–2.12 Å
Au ×4; neighbours 4 F at 1.92 Å
F ×8; neighbours 1 Au at 1.92 Å, 1 Li at 1.94 Å
F ×8; neighbours 1 Au at 1.92 Å, 2 Li at 1.97–2.12 Å
Volume 75.3 Å³ per formula unit, formation energy -1046 kJ/mol

### LiCu3O3
Space group P4/nmm (No. 129), 14 atoms in the conventional cell
Cell: a = 3.931 Å, c = 8.815 Å
Li ×2; neighbours 5 O at 2.00–2.11 Å
Cu ×2; neighbours 2 O at 1.86 Å
Cu ×2; neighbours 4 O at 1.97 Å
Cu ×2; neighbours 4 O at 1.97 Å
O ×4; neighbours 3 Cu at 1.86–1.97 Å, 2 Li at 2.00 Å
O ×2; neighbours 4 Cu at 1.97 Å, 1 Li at 2.11 Å
Volume 68.1 Å³ per formula unit, formation energy -693 kJ/mol

### Na2Ca2Si3O9
Space group P1 (No. 1), 32 atoms in the conventional cell
Cell: a = 7.439 Å, b = 7.440 Å, c = 7.501 Å, α = 91.81 °, β = 91.86 °, γ = 90.23 °
Na ×1; neighbours 7 O at 2.39–2.84 Å
Na ×1; neighbours 8 O at 2.38–2.86 Å
Na ×1; neighbours 6 O at 2.31–2.68 Å
Na ×1; neighbours 6 O at 2.23–2.67 Å
Ca ×1; neighbours 7 O at 2.27–2.99 Å
Ca ×1; neighbours 7 O at 2.26–2.95 Å
Ca ×1; neighbours 7 O at 2.29–2.71 Å
Ca ×1; neighbours 6 O at 2.29–2.37 Å
Si ×1; neighbours 4 O at 1.58–1.64 Å
Si ×1; neighbours 4 O at 1.58–1.67 Å
Si ×1; neighbours 4 O at 1.60–1.66 Å
Si ×1; neighbours 4 O at 1.58–1.67 Å
Si ×1; neighbours 4 O at 1.58–1.65 Å
Si ×1; neighbours 4 O at 1.60–1.66 Å
O ×1; neighbours 1 Si at 1.58 Å, 2 Na at 2.23–2.52 Å, 1 Ca at 2.27 Å
O ×1; neighbours 1 Si at 1.58 Å, 2 Na at 2.26–2.39 Å, 1 Ca at 2.28 Å
O ×1; neighbours 1 Si at 1.60 Å, 1 Ca at 2.29 Å, 2 Na at 2.34–2.47 Å
O ×1; neighbours 1 Si at 1.58 Å, 1 Ca at 2.28 Å, 2 Na at 2.31–2.38 Å
O ×1; neighbours 1 Si at 1.58 Å, 1 Ca at 2.26 Å, 2 Na at 2.34–2.45 Å
O ×1; neighbours 1 Si at 1.60 Å, 1 Ca at 2.30 Å, 3 Na at 2.41–2.86 Å
O ×1; neighbours 1 Si at 1.61 Å, 3 Ca at 2.31–2.56 Å, 1 Na at 2.67 Å
O ×1; neighbours 1 Si at 1.61 Å, 3 Ca at 2.34–2.71 Å, 1 Na at 2.66 Å
O ×1; neighbours 1 Si at 1.61 Å, 3 Ca at 2.37–2.65 Å, 1 Na at 2.60 Å
O ×1; neighbours 1 Si at 1.60 Å, 2 Ca at 2.29–2.35 Å, 1 Na at 2.68 Å
O ×1; neighbours 1 Si at 1.60 Å, 2 Ca at 2.29–2.43 Å, 1 Na at 2.56 Å
O ×1; neighbours 1 Si at 1.60 Å, 2 Ca at 2.33–2.38 Å, 1 Na at 2.45 Å
O ×1; neighbours 2 Si at 1.63 Å, 1 Na at 2.56 Å, 1 Ca at 2.99 Å
O ×1; neighbours 2 Si at 1.62 Å, 1 Na at 2.84 Å, 1 Ca at 2.95 Å
O ×1; neighbours 2 Si at 1.64 Å, 2 Na at 2.49–2.84 Å, 1 Ca at 2.57 Å
O ×1; neighbours 2 Si at 1.64 Å, 1 Ca at 2.53 Å, 1 Na at 2.78 Å
O ×1; neighbours 2 Si at 1.67 Å, 1 Ca at 2.41 Å, 2 Na at 2.48–2.73 Å
O ×1; neighbours 2 Si at 1.64–1.66 Å, 1 Ca at 2.50 Å, 1 Na at 2.57 Å
Volume 207.3 Å³ per formula unit, formation energy -4824 kJ/mol

### Cs3BrO
Space group P6_3/mmc (No. 194), 10 atoms in the conventional cell
Cell: a = 7.676 Å, c = 7.003 Å
Cs ×6; neighbours 2 O at 2.78 Å, 4 Br at 3.84–4.18 Å
Br ×2; neighbours 12 Cs at 3.84–4.18 Å
O ×2; neighbours 6 Cs at 2.78 Å
Volume 178.7 Å³ per formula unit, formation energy -756 kJ/mol